Crystal structures (calculated, machine-learned potential, ±0.05 eV per atom)

Mg2La3VS8
Space group R-3m (No. 166), 42 atoms in the conventional cell
Cell: a = 8.017 Å, c = 19.173 Å
La ×9 at 0.6667 0.8333 0.3333; neighbours 6 S at 2.81–2.86 Å
Mg ×6 at 0.0000 0.0000 0.1256; neighbours 4 S at 2.40–2.56 Å
V ×3 at 0.3333 0.6667 0.1667; neighbours 6 S at 2.56 Å
S ×18 at 0.6423 0.8212 0.0934; neighbours 1 Mg at 2.56 Å, 1 V at 2.56 Å, 2 La at 2.86 Å
S ×6 at 0.3333 0.6667 0.4161; neighbours 1 Mg at 2.40 Å, 3 La at 2.81 Å
Volume 355.8 Å³ per formula unit, formation energy -25.34 eV per formula unit
Same arrangement of atoms: Cu2FeTi3S8, Mg2Fe3VS8, Mg2La3WS8, Mg2Sm3MoS8

Mg2La3WS8
Space group R-3m (No. 166), 42 atoms in the conventional cell
Cell: a = 8.052 Å, c = 18.979 Å
La ×9 at 0.6667 0.8333 0.3333; neighbours 6 S at 2.80–2.87 Å
Mg ×6 at 0.0000 0.0000 0.1258; neighbours 4 S at 2.38–2.55 Å
W ×3 at 0.3333 0.6667 0.1667; neighbours 6 S at 2.58 Å
S ×18 at 0.6451 0.8226 0.0934; neighbours 1 Mg at 2.55 Å, 1 W at 2.58 Å, 2 La at 2.87 Å
S ×6 at 0.3333 0.6667 0.4154; neighbours 1 Mg at 2.38 Å, 3 La at 2.80 Å
Volume 355.2 Å³ per formula unit, formation energy -23.18 eV per formula unit
Same arrangement of atoms: Mg2NiV3S8, Mg2DyMo3S8, Mg2Fe3VS8, Ag2CdSn3S8

Mg6LaSb
Space group Amm2 (No. 38), 16 atoms in the conventional cell
Cell: a = 4.915 Å, b = 6.525 Å, c = 12.565 Å
La ×2 at 0.0000 0.5000 0.3073; neighbours 2 Sb at 3.30 Å, 14 Mg at 3.31–4.29 Å, 2 La at 4.92 Å
Mg ×4 at 0.0000 0.7734 0.0701; neighbours 6 Mg at 2.96–3.32 Å, 2 Sb at 3.13 Å, 2 La at 3.47–3.62 Å
Mg ×2 at 0.0000 0.0000 0.3523; neighbours 8 Mg at 3.09–3.27 Å, 2 La at 3.31 Å
Mg ×4 at 0.5000 0.2527 0.4327; neighbours 1 Sb at 3.00 Å, 7 Mg at 3.01–3.32 Å, 2 La at 3.34 Å
Mg ×2 at 0.5000 0.0000 0.2035; neighbours 8 Mg at 3.09–3.32 Å, 2 Sb at 3.38 Å, 4 La at 4.29 Å
Sb ×2 at 0.5000 0.5000 0.1317; neighbours 8 Mg at 3.00–3.38 Å, 2 La at 3.30 Å
Volume 201.5 Å³ per formula unit, formation energy -1.41 eV per formula unit

Mg14LaSb
Space group P-6m2 (No. 187), 16 atoms in the conventional cell
Cell: a = 6.516 Å, c = 10.457 Å
La ×1 at 0.0000 0.0000 0.0000; neighbours 12 Mg at 3.26–3.29 Å
Mg ×3 at 0.0155 0.5077 0.0000; neighbours 10 Mg at 3.11–3.41 Å, 2 La at 3.26 Å
Mg ×3 at 0.9912 0.4956 0.5000; neighbours 10 Mg at 3.16–3.34 Å, 2 Sb at 3.26 Å
Mg ×6 at 0.1664 0.8336 0.2589; neighbours 1 Sb at 3.14 Å, 10 Mg at 3.16–3.27 Å, 1 La at 3.29 Å
Mg ×2 at 0.6667 0.3333 0.2381; neighbours 12 Mg at 3.17–3.29 Å
Sb ×1 at 0.0000 0.0000 0.5000; neighbours 12 Mg at 3.14–3.26 Å
Volume 384.4 Å³ per formula unit, formation energy -0.64 eV per formula unit
Same arrangement of atoms: Mg14MoSn, SrMg14Nb, Mg14ZnSb, SrMg14Zn

Mg2LaSc
Space group Fm-3m (No. 225), 16 atoms in the conventional cell
Cell: a = 7.542 Å
La ×4 at 0.5000 0.0000 0.0000; neighbours 8 Mg at 3.27 Å, 6 Sc at 3.77 Å
Mg ×8 at 0.2500 0.2500 0.2500; neighbours 4 Sc at 3.27 Å, 4 La at 3.27 Å
Sc ×4 at 0.0000 0.0000 0.0000; neighbours 8 Mg at 3.27 Å, 6 La at 3.77 Å
Volume 107.2 Å³ per formula unit, formation energy -0.34 eV per formula unit
Same arrangement of atoms: NaEuAu2, PmPrTl2, PrCdHg2, YErCu2

MgLa2Se4
Space group Pnma (No. 62), 28 atoms in the conventional cell
Cell: a = 14.592 Å, b = 8.660 Å, c = 6.949 Å
La ×4 at 0.5000 0.5000 0.5000; neighbours 6 Se at 2.98–3.01 Å
La ×4 at 0.2709 0.2500 0.9852; neighbours 6 Se at 2.97–3.04 Å
Mg ×4 at 0.4033 0.7500 0.9130; neighbours 4 Se at 2.51–2.59 Å
Se ×8 at 0.3284 0.5189 0.7397; neighbours 1 Mg at 2.58 Å, 3 La at 3.01–3.04 Å
Se ×4 at 0.4344 0.2500 0.2391; neighbours 1 Mg at 2.59 Å, 3 La at 2.97 Å
Se ×4 at 0.4098 0.7500 0.2746; neighbours 1 Mg at 2.51 Å, 3 La at 2.98–3.02 Å
Volume 219.5 Å³ per formula unit, formation energy -13.90 eV per formula unit

MgLa2Se4
Space group I-42d (No. 122), 28 atoms in the conventional cell
Cell: a = 8.692 Å, c = 9.274 Å
La ×8 at 0.1248 0.2500 0.6250; neighbours 8 Se at 2.93–3.27 Å
Mg ×4 at 0.5000 0.5000 0.5000; neighbours 4 Se at 2.75 Å
Se ×16 at 0.0701 0.1972 0.3042; neighbours 1 Mg at 2.75 Å, 4 La at 2.93–3.27 Å
Volume 175.2 Å³ per formula unit, formation energy -14.01 eV per formula unit
Same arrangement of atoms: CdCe2S4, CdNd2S4, CdPr2S4, MgHo2S4

MgLa2Se4
Space group Fd-3m (No. 227), 56 atoms in the conventional cell, origin choice 2
Cell: a = 12.030 Å
La ×16 at 0.2500 0.0000 0.2500; neighbours 6 Se at 2.99 Å
Mg ×8 at 0.3750 0.8750 0.8750; neighbours 4 Se at 2.63 Å
Se ×32 at 0.2511 0.2511 0.7511; neighbours 1 Mg at 2.63 Å, 3 La at 2.99 Å
Volume 217.6 Å³ per formula unit, formation energy -13.65 eV per formula unit
Same arrangement of atoms: ZnBi2O4, NiRh2S4, Mn2ZnTe4, CuIr2S4